# Relaxed crystal structures (calculated, machine-learned potential, ±0.03 eV per atom)

### BaBiO3
Space group Fm-3m (No. 225), 40 atoms in the conventional cell
Cell: a = 8.677 Å
Ba ×8 at 0.2500 0.2500 0.7500
Bi ×4 at 0.0000 0.0000 0.5000
Bi ×4 at 0.0000 0.5000 0.5000
O ×24 at 0.0000 0.0000 0.7411
Volume 81.7 Å³ per formula unit, formation energy -9.90 eV per formula unit

---

### Ba8Bi4O17
Space group P1 (No. 1), 29 atoms in the conventional cell
Cell: a = 6.287 Å, b = 8.697 Å, c = 10.689 Å, α = 66.97 °, β = 73.80 °, γ = 89.76 °
Ba ×1 at 0.8227 0.5863 0.3624
Ba ×1 at 0.5593 0.7695 0.9729
Ba ×1 at 0.8166 0.0689 0.3536
Ba ×1 at 0.1727 0.8932 0.6999
Ba ×1 at 0.0390 0.4837 0.0468
Ba ×1 at 0.3338 0.8426 0.3205
Ba ×1 at 0.5568 0.2593 0.9743
Ba ×1 at 0.1753 0.4105 0.7011
Bi ×1 at 0.6930 0.1674 0.6647
Bi ×1 at 0.3210 0.3296 0.3410
Bi ×1 at 0.6918 0.6601 0.6746
Bi ×1 at 0.0046 0.9993 0.0061
O ×1 at 0.2675 0.5731 0.2404
O ×1 at 0.9698 0.2841 0.4567
O ×1 at 0.6558 0.3824 0.2280
O ×1 at 0.3940 0.2181 0.5262
O ×1 at 0.3430 0.0461 0.8765
O ×1 at 0.8991 0.1203 0.7982
O ×1 at 0.9785 0.7824 0.9780
O ×1 at 0.2595 0.1773 0.2489
O ×1 at 0.7551 0.9061 0.6599
O ×1 at 0.6601 0.9607 0.1024
O ×1 at 0.3783 0.6133 0.8255
O ×1 at 0.0041 0.6816 0.5329
O ×1 at 0.5515 0.7636 0.5056
O ×1 at 0.0311 0.8939 0.2076
O ×1 at 0.8298 0.5630 0.8429
O ×1 at 0.6266 0.4178 0.6751
O ×1 at 0.0197 0.2409 0.9874
Volume 512.8 Å³ per formula unit, formation energy -64.37 eV per formula unit

---

### Ba8Bi10O27
Space group R3 (No. 146), 135 atoms in the conventional cell
Cell: a = 10.654 Å, c = 22.731 Å
Ba ×9 at 0.9934 0.3425 0.7738
Ba ×3 at 0.6667 0.3333 0.9958
Ba ×9 at 0.0025 0.6559 0.8828
Ba ×3 at 0.6667 0.3333 0.6734
Bi ×3 at 0.6667 0.3333 0.1595
Bi ×9 at 0.9918 0.3244 0.9461
Bi ×9 at 0.0076 0.6745 0.7195
Bi ×3 at 0.6667 0.3333 0.8344
Bi ×3 at 0.6667 0.3333 0.4966
Bi ×3 at 0.6667 0.3333 0.3107
O ×9 at 0.6239 0.1434 0.1126
O ×9 at 0.9274 0.1074 0.9192
O ×9 at 0.8357 0.2214 0.0126
O ×9 at 0.1617 0.6642 0.7821
O ×9 at 0.8156 0.3112 0.8907
O ×9 at 0.0113 0.4929 0.6653
O ×9 at 0.8311 0.4844 0.7804
O ×9 at 0.8104 0.1778 0.6478
O ×9 at 0.9167 0.3781 0.5433
Volume 744.9 Å³ per formula unit, formation energy -84.23 eV per formula unit

---

### Ba2Bi6O11
Space group P1 (No. 1), 19 atoms in the conventional cell
Cell: a = 4.595 Å, b = 4.596 Å, c = 16.938 Å, α = 88.56 °, β = 88.58 °, γ = 86.13 °
Ba ×1 at 0.6386 0.9251 0.5792
Ba ×1 at 0.0766 0.3629 0.4206
Bi ×1 at 0.2223 0.3480 0.1879
Bi ×1 at 0.6985 0.8107 0.0646
Bi ×1 at 0.0705 0.3423 0.6878
Bi ×1 at 0.1867 0.2996 0.9351
Bi ×1 at 0.6512 0.7783 0.8117
Bi ×1 at 0.6591 0.9308 0.3122
O ×1 at 0.7980 0.4440 0.1390
O ×1 at 0.4476 0.5474 0.0007
O ×1 at 0.0925 0.0533 0.2788
O ×1 at 0.3100 0.9686 0.1203
O ×1 at 0.0292 0.6893 0.8799
O ×1 at 0.5545 0.2019 0.8609
O ×1 at 0.9476 0.9092 0.7214
O ×1 at 0.6357 0.4419 0.6602
O ×1 at 0.1338 0.2138 0.5707
O ×1 at 0.7875 0.8675 0.4294
O ×1 at 0.5600 0.3657 0.3399
Volume 356.7 Å³ per formula unit, formation energy -28.31 eV per formula unit

---

### BaBi4O7
Space group Cc (No. 9), 48 atoms in the conventional cell
Cell: a = 8.273 Å, b = 10.415 Å, c = 11.287 Å, β = 90.02 °
Ba ×4 at 0.6451 0.1994 0.4504
Bi ×4 at 0.3517 0.9820 0.1962
Bi ×4 at 0.8447 0.1436 0.7544
Bi ×4 at 0.7097 0.1554 0.1195
Bi ×4 at 0.0540 0.0409 0.4556
O ×4 at 0.2133 0.0683 0.0649
O ×4 at 0.4101 0.6573 0.5761
O ×4 at 0.8856 0.1079 0.9888
O ×4 at 0.8146 0.9161 0.7713
O ×4 at 0.5846 0.3935 0.2991
O ×4 at 0.5696 0.0077 0.5907
O ×4 at 0.4149 0.1432 0.2869
Volume 243.1 Å³ per formula unit, formation energy -17.49 eV per formula unit

---

### Ba4Bi3O11
Space group Amm2 (No. 38), 36 atoms in the conventional cell
Cell: a = 8.747 Å, b = 8.575 Å, c = 8.584 Å
Ba ×8 at 0.7569 0.7672 0.2706
Bi ×2 at 0.5000 0.0000 0.0073
Bi ×2 at 0.0000 0.0000 0.0116
Bi ×2 at 0.0000 0.0000 0.5206
O ×4 at 0.7493 0.0000 0.0132
O ×4 at 0.0000 0.2506 0.5101
O ×2 at 0.0000 0.0000 0.7661
O ×4 at 0.5000 0.3011 0.3912
O ×4 at 0.7689 0.0000 0.5154
O ×2 at 0.5000 0.0000 0.2378
O ×2 at 0.0000 0.0000 0.2644
Volume 321.9 Å³ per formula unit, formation energy -35.15 eV per formula unit

---

### BaBi4O7
Space group Cm (No. 8), 24 atoms in the conventional cell
Cell: a = 14.473 Å, b = 4.379 Å, c = 7.948 Å, β = 108.92 °
Ba ×2 at 0.5003 0.0000 0.7232
Bi ×2 at 0.9024 0.5000 0.0774
Bi ×2 at 0.8563 0.0000 0.3774
Bi ×2 at 0.6117 0.5000 0.3977
Bi ×2 at 0.7497 0.0000 0.7430
O ×2 at 0.8903 0.5000 0.3464
O ×2 at 0.5082 0.5000 0.5324
O ×2 at 0.6366 0.0000 0.4965
O ×2 at 0.8797 0.0000 0.6962
O ×2 at 0.7296 0.5000 0.6510
O ×2 at 0.5401 0.0000 0.0779
O ×2 at 0.9121 0.0000 0.1580
Volume 238.2 Å³ per formula unit, formation energy -16.97 eV per formula unit

---

### Ba13Bi11O36
Space group P-1 (No. 2), 60 atoms in the conventional cell
Cell: a = 10.609 Å, b = 10.612 Å, c = 10.659 Å, α = 60.59 °, β = 70.14 °, γ = 80.46 °
Ba ×1 at 0.0000 0.5000 0.0000
Ba ×2 at 0.1253 0.1609 0.2870
Ba ×2 at 0.8766 0.4890 0.3885
Ba ×2 at 0.6220 0.5045 0.1229
Ba ×2 at 0.1256 0.8373 0.9594
Ba ×2 at 0.3803 0.1625 0.5431
Ba ×2 at 0.6280 0.1668 0.7880
Bi ×2 at 0.7500 0.1618 0.4187
Bi ×2 at 0.0076 0.1649 0.6652
Bi ×2 at 0.2538 0.4968 0.2525
Bi ×2 at 0.4992 0.8307 0.8347
Bi ×1 at 0.5000 0.5000 0.5000
Bi ×2 at 0.7464 0.8347 0.0892
O ×2 at 0.1098 0.7244 0.7793
O ×2 at 0.1626 0.4545 0.1384
O ×2 at 0.6121 0.6744 0.7483
O ×2 at 0.1273 0.6720 0.2542
O ×2 at 0.1390 0.0300 0.5671
O ×2 at 0.1187 0.3599 0.4638
O ×2 at 0.8595 0.6559 0.1090
O ×2 at 0.6405 0.1365 0.2987
O ×2 at 0.6451 0.8099 0.9605
O ×2 at 0.1542 0.1289 0.7888
O ×2 at 0.1440 0.8172 0.4562
O ×2 at 0.6365 0.3498 0.4113
O ×2 at 0.3878 0.6413 0.0433
O ×2 at 0.8874 0.9714 0.8838
O ×2 at 0.6135 0.0267 0.6253
O ×2 at 0.6006 0.7066 0.2932
O ×2 at 0.6427 0.4709 0.6285
O ×2 at 0.6288 0.0190 0.0788
Volume 983.2 Å³ per formula unit, formation energy -122.63 eV per formula unit